# Crystal structures (calculated, ±0.05 eV per atom)

### C5H14N2S2
Space group P2_1/c (No. 14), 92 atoms in the conventional cell
Cell: a = 9.738 Å, b = 7.503 Å, c = 11.916 Å, β = 106.11 °
H ×4 at 0.6082 0.6310 0.4254; neighbours 1 C at 1.09 Å
H ×4 at 0.8823 0.4566 0.0484; neighbours 1 C at 1.09 Å
H ×4 at 0.8775 0.7332 0.7011; neighbours 1 N at 1.04 Å
H ×4 at 0.9965 0.8990 0.7318; neighbours 1 N at 1.03 Å
H ×4 at 0.4753 0.3073 0.4066; neighbours 1 C at 1.09 Å
H ×4 at 0.5175 0.1103 0.2145; neighbours 1 C at 1.08 Å
H ×4 at 0.8157 0.9381 0.8289; neighbours 1 C at 1.09 Å
H ×4 at 0.6619 0.2241 0.9240; neighbours 1 C at 1.08 Å
H ×4 at 0.2366 0.1418 0.4861; neighbours 1 C at 1.09 Å
H ×4 at 0.8150 0.1123 0.7280; neighbours 1 C at 1.09 Å
H ×4 at 0.3143 0.0621 0.3103; neighbours 1 C at 1.09 Å
H ×4 at 0.5626 0.1099 0.4724; neighbours 1 C at 1.09 Å
H ×4 at 0.4758 0.3235 0.1498; neighbours 1 C at 1.09 Å
H ×4 at 0.0514 0.1753 0.4688; neighbours 1 C at 1.09 Å
C ×4 at 0.4250 0.7464 0.5370; neighbours 3 H at 1.08 Å, 1 N at 1.45 Å
C ×4 at 0.7951 0.9712 0.7370; neighbours 3 H at 1.09 Å, 1 N at 1.48 Å
C ×4 at 0.2679 0.5845 0.3705; neighbours 1 N at 1.35 Å, 2 S at 1.71 Å
C ×4 at 0.5088 0.6828 0.3674; neighbours 3 H at 1.08 Å, 1 N at 1.45 Å
C ×4 at 0.8705 0.9011 0.5608; neighbours 3 H at 1.09 Å, 1 N at 1.48 Å
S ×4 at 0.7633 0.9987 0.2689; neighbours 1 C at 1.73 Å
S ×4 at 0.8643 0.4293 0.5601; neighbours 1 C at 1.71 Å
N ×4 at 0.3941 0.8377 0.9228; neighbours 3 C at 1.35–1.45 Å
N ×4 at 0.8925 0.8670 0.6867; neighbours 2 H at 1.03 Å, 2 C at 1.48 Å
Volume 209.1 Å³ per formula unit, formation energy −3.21 eV per formula unit

---

### C4H10N2S
Space group P2_1/c (No. 14), 68 atoms in the conventional cell
Cell: a = 4.936 Å, b = 11.426 Å, c = 11.196 Å, β = 105.25 °
H ×4 at 0.8624 0.2317 0.5628; neighbours 1 N at 1.02 Å
H ×4 at 0.6702 0.1071 0.9098; neighbours 1 C at 1.09 Å
H ×4 at 0.3636 0.0654 0.7946; neighbours 1 C at 1.09 Å
H ×4 at 0.4020 0.2111 0.8525; neighbours 1 C at 1.09 Å
H ×4 at 0.4713 0.1480 0.5344; neighbours 1 C at 1.09 Å
H ×4 at 0.4288 0.0261 0.6252; neighbours 1 C at 1.09 Å
H ×4 at 0.7611 0.0545 0.6008; neighbours 1 C at 1.09 Å
H ×4 at 0.0118 0.4598 0.6421; neighbours 1 C at 1.09 Å
H ×4 at 0.1755 0.3672 0.5536; neighbours 1 C at 1.09 Å
H ×4 at 0.2979 0.3710 0.7180; neighbours 1 C at 1.09 Å
C ×4 at 0.8164 0.2567 0.7386; neighbours 2 N at 1.34 Å, 1 S at 1.70 Å
C ×4 at 0.5123 0.1361 0.8274; neighbours 3 H at 1.09 Å, 1 N at 1.46 Å
C ×4 at 0.5722 0.0953 0.6154; neighbours 3 H at 1.09 Å, 1 N at 1.46 Å
C ×4 at 0.1124 0.3751 0.6396; neighbours 3 H at 1.09 Å, 1 N at 1.45 Å
S ×4 at 0.9079 0.3415 0.8680; neighbours 1 C at 1.70 Å
N ×4 at 0.6397 0.1657 0.7279; neighbours 3 C at 1.34–1.46 Å
N ×4 at 0.9218 0.2794 0.6419; neighbours 1 H at 1.02 Å, 2 C at 1.34–1.45 Å
Volume 152.3 Å³ per formula unit, formation energy −2.10 eV per formula unit